# Relaxed crystal structures (computed, ±1.2 kcal/mol per atom)

### MnNi2Si
Space group P4/mmm (No. 123), 4 atoms in the conventional cell
Cell: a = 2.770 Å, c = 6.145 Å
Mn ×1 at 0.0000 0.0000 0.0000; neighbours 8 Ni at 2.63 Å, 4 Mn at 2.77 Å, 2 Si at 3.07 Å
Si ×1 at 0.0000 0.0000 0.5000; neighbours 8 Ni at 2.36 Å, 2 Mn at 3.07 Å
Ni ×2 at 0.5000 0.5000 0.2867; neighbours 4 Si at 2.36 Å, 5 Ni at 2.62–2.77 Å, 4 Mn at 2.63 Å
Volume 47.1 Å³ per formula unit, formation energy −32 kcal/mol

### KNa4GaO4
Space group Pbca (No. 61), 80 atoms in the conventional cell
Cell: a = 5.927 Å, b = 18.633 Å, c = 10.425 Å
K ×8 at 0.9095 0.9963 0.3436; neighbours 6 O at 2.62–3.29 Å
Na ×8 at 0.9335 0.2483 0.9258; neighbours 4 O at 2.32–2.40 Å
Na ×8 at 0.9221 0.1778 0.6753; neighbours 4 O at 2.26–2.42 Å
Na ×8 at 0.1095 0.1445 0.1955; neighbours 5 O at 2.34–2.97 Å
Na ×8 at 0.4030 0.9335 0.4439; neighbours 4 O at 2.26–2.38 Å
Ga ×8 at 0.2017 0.1283 0.4627; neighbours 4 O at 1.86–1.87 Å
O ×8 at 0.7919 0.2097 0.1291; neighbours 1 Ga at 1.87 Å, 5 Na at 2.29–2.45 Å
O ×8 at 0.2007 0.6359 0.6332; neighbours 1 Ga at 1.87 Å, 4 Na at 2.26–2.41 Å, 1 K at 2.77 Å
O ×8 at 0.8888 0.1252 0.4635; neighbours 1 Ga at 1.86 Å, 4 Na at 2.26–2.42 Å, 2 K at 2.71–3.25 Å
O ×8 at 0.8355 0.4506 0.6148; neighbours 1 Ga at 1.86 Å, 4 Na at 2.28–2.97 Å, 3 K at 2.62–3.29 Å
Volume 143.9 Å³ per formula unit, formation energy −415 kcal/mol

### Ce2Co7B3
Space group P6/mmm (No. 191), 24 atoms in the conventional cell
Cell: a = 5.025 Å, c = 12.905 Å
Ce ×1 at 0.0000 0.0000 0.0000; neighbours 18 Co at 2.90–3.22 Å, 8 Ce at 3.33–5.02 Å
Ce ×1 at 0.0000 0.0000 0.5000; neighbours 6 B at 2.90 Å, 12 Co at 2.93 Å, 8 Ce at 3.12–5.02 Å
Ce ×2 at 0.0000 0.0000 0.2582; neighbours 12 Co at 2.84–2.99 Å, 6 B at 2.90 Å, 8 Ce at 3.12–5.02 Å
Co ×2 at 0.6667 0.3333 0.0000; neighbours 9 Co at 2.48–2.90 Å, 3 Ce at 2.90 Å
Co ×6 at 0.0000 0.5000 0.1560; neighbours 2 B at 2.05 Å, 7 Co at 2.48–2.94 Å, 4 Ce at 2.84–3.22 Å
Co ×6 at 0.0000 0.5000 0.3837; neighbours 4 B at 2.08 Å, 6 Co at 2.51–3.00 Å, 4 Ce at 2.93–2.99 Å
B ×2 at 0.6667 0.3333 0.5000; neighbours 6 Co at 2.09 Å, 3 Ce at 2.90 Å
B ×4 at 0.6667 0.3333 0.2681; neighbours 6 Co at 2.05–2.08 Å, 3 Ce at 2.90 Å
Volume 141.1 Å³ per formula unit, formation energy −106 kcal/mol

* * *

# Relaxed crystal structures (±0.07 eV/atom)

### ThMn3Ni2
Space group P6/mmm (No. 191), 6 atoms in the conventional cell
Cell: a = 5.213 Å, c = 4.129 Å
Th ×1; neighbours 6 Ni at 3.01 Å, 12 Mn at 3.33 Å, 2 Th at 4.13 Å
Mn ×3; neighbours 4 Ni at 2.55 Å, 4 Mn at 2.61 Å, 4 Th at 3.33 Å
Ni ×2; neighbours 6 Mn at 2.55 Å, 3 Th at 3.01 Å, 3 Ni at 3.01 Å
Volume 97.2 Å³ per formula unit, formation energy -0.188 eV/atom

---

### VMnNi
Space group F-43m (No. 216), 12 atoms in the conventional cell
Cell: a = 5.586 Å
Mn ×4; neighbours 4 V at 2.42 Å, 4 Ni at 2.42 Å
V ×4; neighbours 4 Mn at 2.42 Å, 6 Ni at 2.79 Å
Ni ×4; neighbours 4 Mn at 2.42 Å, 6 V at 2.79 Å
Volume 43.6 Å³ per formula unit, formation energy 0.615 eV/atom

---

### YMnNi4
Space group F-43m (No. 216), 24 atoms in the conventional cell
Cell: a = 6.926 Å
Y ×4; neighbours 12 Ni at 2.87 Å, 4 Mn at 3.00 Å
Mn ×4; neighbours 12 Ni at 2.87 Å, 4 Y at 3.00 Å
Ni ×16; neighbours 6 Ni at 2.43–2.47 Å, 3 Mn at 2.87 Å, 3 Y at 2.87 Å
Volume 83.1 Å³ per formula unit, formation energy -0.334 eV/atom

* * *

# Relaxed crystal structures (±3 kJ/mol per atom)

### NiSm2MnO6
Space group P2_1/c (No. 14), 20 atoms in the conventional cell
Cell: a = 5.300 Å, b = 5.526 Å, c = 9.211 Å, β = 124.92 °
Sm ×4 at 0.7647 0.0616 0.2505; neighbours 10 O at 2.29–3.30 Å
Mn ×2 at 0.5000 0.0000 0.5000; neighbours 6 O at 1.89–1.92 Å
Ni ×2 at 0.0000 0.5000 0.5000; neighbours 6 O at 2.02–2.06 Å
O ×4 at 0.3496 0.5264 0.7580; neighbours 1 Mn at 1.89 Å, 1 Ni at 2.02 Å, 4 Sm at 2.29–3.30 Å
O ×4 at 0.1619 0.6919 0.9540; neighbours 1 Mn at 1.91 Å, 1 Ni at 2.06 Å, 3 Sm at 2.32–2.62 Å
O ×4 at 0.2625 0.2887 0.4512; neighbours 1 Mn at 1.92 Å, 1 Ni at 2.05 Å, 3 Sm at 2.33–2.64 Å
Volume 110.6 Å³ per formula unit, formation energy −2719 kJ/mol

### Ni3Mn3Te2O16
Space group Cm (No. 8), 48 atoms in the conventional cell
Cell: a = 10.043 Å, b = 5.658 Å, c = 9.017 Å, β = 92.01 °
Mn ×4 at 0.9135 0.7480 0.7888; neighbours 6 O at 1.85–1.95 Å, 1 Mn at 2.81 Å
Mn ×2 at 0.8332 0.0000 0.2856; neighbours 6 O at 1.88–1.94 Å
Ni ×2 at 0.6683 0.5000 0.7883; neighbours 6 O at 1.97–2.06 Å
Ni ×4 at 0.5856 0.2478 0.2898; neighbours 6 O at 1.85–2.10 Å
Te ×2 at 0.8287 0.5000 0.5108; neighbours 6 O at 1.89–2.01 Å
Te ×2 at 0.6644 0.0000 0.0133; neighbours 6 O at 1.88–1.97 Å
O ×4 at 0.9101 0.7441 0.4023; neighbours 1 Te at 1.89 Å, 1 Mn at 1.94 Å, 1 Ni at 2.06 Å
O ×2 at 0.9800 0.5000 0.6634; neighbours 2 Mn at 1.94 Å, 1 Te at 2.01 Å
O ×2 at 0.8445 0.5000 0.8952; neighbours 2 Mn at 1.85 Å, 1 Ni at 1.99 Å
O ×2 at 0.9890 0.0000 0.6921; neighbours 2 Mn at 1.85 Å, 1 Ni at 1.97 Å
O ×2 at 0.9986 0.0000 0.1943; neighbours 2 Ni at 1.87 Å, 1 Mn at 1.88 Å
O ×4 at 0.7660 0.7304 0.6534; neighbours 1 Mn at 1.89 Å, 1 Te at 1.95 Å, 1 Ni at 2.06 Å
O ×2 at 0.8260 0.0000 0.8971; neighbours 2 Mn at 1.95 Å, 1 Te at 1.96 Å
O ×2 at 0.6603 0.5000 0.4100; neighbours 1 Te at 1.89 Å, 2 Ni at 1.93 Å
O ×4 at 0.7506 0.2210 0.1535; neighbours 1 Mn at 1.90 Å, 1 Te at 1.96 Å, 1 Ni at 2.10 Å
O ×2 at 0.6719 0.0000 0.3871; neighbours 2 Ni at 1.85 Å, 1 Mn at 1.89 Å
O ×4 at 0.5805 0.2466 0.9061; neighbours 1 Te at 1.88 Å, 1 Mn at 1.95 Å, 1 Ni at 2.01 Å
O ×2 at 0.5226 0.0000 0.1593; neighbours 2 Ni at 1.92 Å, 1 Te at 1.97 Å
Volume 256.0 Å³ per formula unit, formation energy −3046 kJ/mol

* * *

# Crystal structures of NiMn2O3 (±7 meV/atom)

a) P-3m1, 61.0 Å³ per formula unit, relative energy 0 meV/atom
   Mn: 6 O at 2.19 Å
   Ni: 6 O at 2.11 Å
   O: 3 Ni at 2.11 Å, 3 Mn at 2.19 Å
   O: 6 Mn at 2.19 Å

b) Immm, 61.1 Å³ per formula unit, relative energy 4 meV/atom
   Mn: 6 O at 2.16–2.23 Å
   Ni: 6 O at 2.11–2.17 Å
   O: 4 Mn at 2.16 Å, 2 Ni at 2.17 Å
   O: 2 Ni at 2.11 Å, 4 Mn at 2.17–2.23 Å

* * *

# Crystal structures of Li3Ni3MnO8 (±10 kJ/mol)

A) R-3, 133.6 Å³ per formula unit, energy above the lowest 34.0 kJ/mol
   Li: 6 O at 1.99–2.18 Å
   Mn: 6 O at 1.89 Å
   Ni: 6 O at 1.89–2.09 Å
   O: 2 to 3 Ni at 1.89–2.09 Å, 2 to 3 Li at 1.99–2.18 Å, 0 to 1 Mn at 1.89 Å
B) P-1, 133.1 Å³ per formula unit, energy above the lowest 0.0 kJ/mol
   Li: 6 O at 2.01–2.23 Å
   Mn: 6 O at 1.91 Å
   Ni: 6 O at 1.87–2.13 Å
   O: 2 to 3 Ni at 1.87–2.13 Å, 0 to 1 Mn at 1.91 Å, 2 to 3 Li at 2.01–2.23 Å

* * *

# Relaxed crystal structures (±1.2 kcal/mol per atom)

### Li8NiMn15O32
Space group C2 (No. 5), 112 atoms in the conventional cell
Cell: a = 11.433 Å, b = 11.426 Å, c = 8.376 Å, β = 90.10 °
Li ×4 at 0.3761 0.2530 0.8734; neighbours 4 O at 1.91–1.98 Å
Li ×4 at 0.8750 0.0013 0.6291; neighbours 4 O at 1.94–1.99 Å
Li ×4 at 0.6242 0.7465 0.1246; neighbours 4 O at 1.91–1.99 Å
Li ×4 at 0.6196 0.9993 0.3699; neighbours 4 O at 1.93–1.95 Å
Mn ×4 at 0.1268 0.1250 0.7511; neighbours 6 O at 1.85–1.96 Å
Mn ×4 at 0.7497 0.7505 0.5021; neighbours 6 O at 1.88–1.93 Å
Mn ×4 at 0.8732 0.8767 0.2534; neighbours 6 O at 1.88–1.96 Å
Mn ×2 at 0.5000 0.7501 0.5000; neighbours 6 O at 1.92–2.12 Å
Mn ×4 at 0.6280 0.8729 0.7577; neighbours 6 O at 1.92–2.15 Å
Mn ×4 at 0.7465 0.9994 0.0127; neighbours 6 O at 1.88–1.93 Å
Mn ×4 at 0.6278 0.1248 0.7529; neighbours 6 O at 1.91–2.15 Å
Mn ×2 at 0.5000 0.0006 0.0000; neighbours 6 O at 1.89–1.92 Å
Mn ×2 at 0.5000 0.2513 0.5000; neighbours 6 O at 1.88–1.94 Å
Ni ×2 at 0.5000 0.4996 0.0000; neighbours 6 O at 2.05–2.08 Å
O ×4 at 0.0184 0.0005 0.7527; neighbours 2 Mn at 1.88 Å, 1 Li at 1.94 Å, 1 Ni at 2.08 Å
O ×4 at 0.1360 0.1155 0.9748; neighbours 2 Mn at 1.88 Å, 1 Li at 1.96 Å, 1 Ni at 2.05 Å
O ×4 at 0.2607 0.2495 0.2724; neighbours 3 Mn at 1.92–1.95 Å, 1 Li at 1.99 Å
O ×4 at 0.3734 0.3643 0.4865; neighbours 3 Mn at 1.93–1.96 Å, 1 Li at 1.97 Å
O ×4 at 0.7414 0.7492 0.7309; neighbours 3 Mn at 1.92–1.94 Å, 1 Li at 1.95 Å
O ×4 at 0.6288 0.6362 0.5179; neighbours 3 Mn at 1.91–1.97 Å, 1 Li at 1.97 Å
O ×4 at 0.8652 0.8821 0.0290; neighbours 2 Mn at 1.88–1.91 Å, 1 Li at 1.97 Å, 1 Ni at 2.06 Å
O ×4 at 0.5182 0.7454 0.7522; neighbours 3 Mn at 1.85–2.12 Å, 1 Li at 1.93 Å
O ×4 at 0.6268 0.8600 0.5020; neighbours 3 Mn at 1.88–2.15 Å, 1 Li at 1.94 Å
O ×4 at 0.7602 0.9993 0.2418; neighbours 3 Mn at 1.91–1.93 Å, 1 Li at 1.93 Å
O ×4 at 0.7427 0.9986 0.7824; neighbours 3 Mn at 1.93–1.97 Å, 1 Li at 1.99 Å
O ×4 at 0.6231 0.8908 0.0096; neighbours 3 Mn at 1.88–2.12 Å, 1 Li at 1.91 Å
O ×4 at 0.6234 0.1103 0.0066; neighbours 3 Mn at 1.89–2.13 Å, 1 Li at 1.91 Å
O ×4 at 0.5163 0.0006 0.7715; neighbours 3 Mn at 1.91–1.94 Å, 1 Li at 1.95 Å
O ×4 at 0.6226 0.1422 0.4980; neighbours 3 Mn at 1.88–2.15 Å, 1 Li at 1.95 Å
O ×4 at 0.5134 0.2554 0.7300; neighbours 3 Mn at 1.90–1.99 Å, 1 Li at 1.98 Å
Volume 547.1 Å³ per formula unit, formation energy -2659 kcal/mol

### Pr2CuGe6
Space group Cm (No. 8), 18 atoms in the conventional cell
Cell: a = 21.560 Å, b = 4.032 Å, c = 4.210 Å, β = 90.50 °
Pr ×2 at 0.2792 0.5000 0.5156; neighbours 10 Ge at 3.05–3.27 Å, 6 Pr at 4.03–4.21 Å
Pr ×2 at 0.1124 0.0000 0.5068; neighbours 4 Cu at 3.08–3.26 Å, 10 Ge at 3.11–3.45 Å, 6 Pr at 4.03–4.21 Å
Cu ×2 at 0.0552 0.5000 0.0363; neighbours 5 Ge at 2.36–2.50 Å, 4 Pr at 3.08–3.26 Å
Ge ×2 at 0.4974 0.0000 0.5184; neighbours 2 Cu at 2.39–2.50 Å, 3 Ge at 2.46–2.68 Å, 2 Pr at 3.20 Å
Ge ×2 at 0.3843 0.0000 0.4373; neighbours 3 Ge at 2.46–2.65 Å, 2 Pr at 3.05 Å
Ge ×2 at 0.4961 0.5000 0.9384; neighbours 2 Cu at 2.42 Å, 3 Ge at 2.46–2.68 Å, 2 Pr at 3.11–3.45 Å
Ge ×2 at 0.3837 0.5000 0.0282; neighbours 3 Ge at 2.46–2.65 Å, 2 Pr at 3.06–3.11 Å
Ge ×2 at 0.1645 0.5000 0.0035; neighbours 1 Cu at 2.36 Å, 2 Ge at 2.51 Å, 6 Pr at 3.11–3.27 Å
Ge ×2 at 0.2342 0.0000 0.0156; neighbours 2 Ge at 2.51 Å, 6 Pr at 3.07–3.37 Å
Volume 183.0 Å³ per formula unit, formation energy -109 kcal/mol

### LiVSi2O6
Space group C2/c (No. 15), 40 atoms in the conventional cell
Cell: a = 9.605 Å, b = 8.554 Å, c = 5.297 Å, β = 109.75 °
Li ×4 at 0.0000 0.2613 0.7500; neighbours 6 O at 2.02–2.47 Å
V ×4 at 0.0000 0.9064 0.7500; neighbours 6 O at 1.91–2.07 Å
Si ×8 at 0.2029 0.5909 0.7288; neighbours 4 O at 1.60–1.63 Å
O ×8 at 0.3833 0.4127 0.3429; neighbours 1 Si at 1.63 Å, 1 Li at 2.02 Å, 2 V at 2.07 Å
O ×8 at 0.8560 0.5019 0.0596; neighbours 2 Si at 1.62 Å, 1 Li at 2.47 Å
O ×8 at 0.8699 0.2393 0.3307; neighbours 1 Si at 1.60 Å, 1 V at 1.91 Å, 1 Li at 2.16 Å
Volume 102.4 Å³ per formula unit, formation energy -680 kcal/mol

* * *

# Relaxed crystal structures (±0.05 eV/atom)

NiFe3N
Space group Immm (No. 71), 10 atoms in the conventional cell
Cell: a = 3.714 Å, b = 3.785 Å, c = 7.576 Å
Fe ×4 at 0.5000 0.0000 0.7465; neighbours 1 N at 1.92 Å, 6 Fe at 2.63–2.65 Å
Fe ×2 at 0.5000 0.5000 0.0000; neighbours 2 N at 1.89 Å, 4 Fe at 2.63 Å
Ni ×2 at 0.5000 0.5000 0.5000; neighbours 2 N at 1.86 Å
N ×2 at 0.5000 0.0000 0.0000; neighbours 2 Ni at 1.86 Å, 4 Fe at 1.89–1.92 Å
Volume 53.3 Å³ per formula unit, formation energy -0.019 eV/atom

Ni3FeN3
Space group P6_3/mmc (No. 194), 14 atoms in the conventional cell
Cell: a = 6.744 Å, c = 3.776 Å
Fe ×2 at 0.6667 0.3333 0.7500; neighbours 3 N at 1.80 Å
Ni ×6 at 0.8428 0.6856 0.2500; neighbours 4 N at 1.91–1.98 Å
N ×6 at 0.8207 0.6414 0.7500; neighbours 1 Fe at 1.80 Å, 4 Ni at 1.91–1.98 Å
Volume 74.2 Å³ per formula unit, formation energy 0.318 eV/atom

NiFe5N4
Space group P2_1/m (No. 11), 20 atoms in the conventional cell
Cell: a = 4.769 Å, b = 5.727 Å, c = 7.228 Å, β = 90.92 °
Fe ×4 at 0.2487 0.4881 0.9959; neighbours 4 N at 1.89–1.91 Å, 3 Fe at 2.38–2.54 Å
Fe ×4 at 0.2322 0.5205 0.6073; neighbours 3 N at 1.87–1.97 Å, 1 Fe at 2.63 Å
Fe ×2 at 0.7477 0.2500 0.7209; neighbours 4 N at 1.93–1.95 Å, 2 Fe at 2.54 Å
Ni ×2 at 0.7030 0.7500 0.6774; neighbours 3 N at 1.93–1.98 Å
N ×4 at 0.5037 0.0002 0.7969; neighbours 4 Fe at 1.87–1.93 Å, 1 Ni at 1.93 Å
N ×2 at 0.9811 0.2500 0.9446; neighbours 5 Fe at 1.90–1.95 Å
N ×2 at 0.0119 0.2500 0.5180; neighbours 5 Fe at 1.95–1.97 Å, 1 Ni at 1.98 Å
Volume 98.7 Å³ per formula unit, formation energy 0.130 eV/atom

Ni9Fe2N8
Space group Immm (No. 71), 38 atoms in the conventional cell
Cell: a = 3.753 Å, b = 7.043 Å, c = 14.999 Å
Fe ×4 at 0.0000 0.5000 0.6791; neighbours 3 N at 1.75–1.78 Å
Ni ×2 at 0.0000 0.5000 0.0000; neighbours 2 N at 1.83 Å
Ni ×4 at 0.5000 0.2030 0.0000; neighbours 4 N at 1.89–1.94 Å
Ni ×8 at 0.0000 0.7271 0.8690; neighbours 4 N at 1.90–1.98 Å
Ni ×4 at 0.5000 0.5000 0.8407; neighbours 4 N at 1.96–1.99 Å
N ×8 at 0.0000 0.2707 0.6284; neighbours 1 Fe at 1.78 Å, 4 Ni at 1.90–1.96 Å
N ×4 at 0.0000 0.5000 0.7955; neighbours 1 Fe at 1.75 Å, 4 Ni at 1.94–1.99 Å
N ×4 at 0.0000 0.2397 0.0000; neighbours 5 Ni at 1.83–1.98 Å
Volume 198.2 Å³ per formula unit, formation energy 0.352 eV/atom

Ni5FeN4
Space group Pmmn (No. 59), 20 atoms in the conventional cell, origin choice 2
Cell: a = 5.824 Å, b = 8.291 Å, c = 4.137 Å
Fe ×2 at 0.7500 0.2500 0.2880; neighbours 4 N at 1.76–1.85 Å
Ni ×8 at 0.0382 0.0879 0.7246; neighbours 3 N at 1.81–1.94 Å
Ni ×2 at 0.2500 0.2500 0.2193; neighbours 2 N at 1.82 Å
N ×4 at 0.5230 0.2500 0.0054; neighbours 1 Fe at 1.76 Å, 3 Ni at 1.81 Å
N ×4 at 0.2500 0.9467 0.5001; neighbours 1 Fe at 1.85 Å, 4 Ni at 1.94 Å
Volume 99.9 Å³ per formula unit, formation energy 0.254 eV/atom

Ni3Fe2N4
Space group P-1 (No. 2), 18 atoms in the conventional cell
Cell: a = 5.450 Å, b = 5.500 Å, c = 5.715 Å, α = 94.86 °, β = 100.84 °, γ = 91.88 °
Fe ×2 at 0.5806 0.6514 0.1709; neighbours 4 N at 1.89–2.00 Å, 1 Fe at 2.46 Å
Fe ×2 at 0.1630 0.8630 0.5455; neighbours 4 N at 1.86–1.93 Å, 1 Fe at 2.38 Å, 1 Ni at 2.47 Å
Ni ×2 at 0.7693 0.0500 0.9957; neighbours 5 N at 1.93–2.20 Å
Ni ×2 at 0.9884 0.5122 0.7537; neighbours 4 N at 1.92–2.05 Å
Ni ×2 at 0.6008 0.7390 0.6353; neighbours 4 N at 1.93–2.09 Å, 1 Fe at 2.47 Å
N ×2 at 0.7557 0.4456 0.9626; neighbours 2 Fe at 1.89–1.97 Å, 3 Ni at 1.92–2.20 Å
N ×2 at 0.9094 0.9450 0.7182; neighbours 2 Fe at 1.89 Å, 3 Ni at 1.94–2.16 Å
N ×2 at 0.5666 0.9951 0.2309; neighbours 2 Fe at 1.86–1.90 Å, 3 Ni at 1.93–2.03 Å
N ×2 at 0.2638 0.5307 0.5555; neighbours 2 Fe at 1.93–2.00 Å, 4 Ni at 2.01–2.09 Å
Volume 83.7 Å³ per formula unit, formation energy 0.301 eV/atom